Reactions of CoCl2 with chlorides of the alkali metals (calculated, ±0.05 eV)

element,reaction,reaction energy per formula unit formed (eV),change in volume (%)
Li,2 LiCl + CoCl2 = Li2CoCl4,0.00,1.7
Na,2 NaCl + CoCl2 = Na2CoCl4,0.10,15.6
K,2 KCl + CoCl2 = K2CoCl4,−0.14,5.2
Rb,2 RbCl + CoCl2 = Rb2CoCl4,−0.29,2.5
Cs,2 CsCl + CoCl2 = Cs2CoCl4,−0.51,13.9

---

Relaxed crystal structures (±0.7 kcal/mol per atom)

### Hg3S2Cl2
Space group Pc (No. 7), 14 atoms in the conventional cell
Cell: a = 4.267 Å, b = 10.082 Å, c = 8.083 Å, β = 97.74 °
Hg ×2 at 0.9970 0.3013 0.7780; neighbours 2 S at 2.45 Å, 2 Cl at 2.69 Å
Hg ×2 at 0.0013 0.0006 0.5278; neighbours 2 S at 2.41 Å, 4 Cl at 2.78–3.18 Å
Hg ×2 at 0.5011 0.2636 0.2773; neighbours 4 S at 2.45–2.99 Å, 2 Cl at 2.74–3.18 Å
S ×2 at 0.9739 0.2369 0.4841; neighbours 4 Hg at 2.41–2.99 Å
S ×2 at 0.0272 0.7641 0.5719; neighbours 4 Hg at 2.41–2.98 Å
Cl ×2 at 0.4986 0.4649 0.7800; neighbours 3 Hg at 2.69–2.74 Å
Cl ×2 at 0.5004 0.0518 0.7784; neighbours 5 Hg at 2.78–3.18 Å
Volume 172.3 Å³ per formula unit, formation energy -78 kcal/mol

### Hg3S2Cl2
Space group I2_13 (No. 199), 28 atoms in the conventional cell
Cell: a = 8.881 Å
Hg ×12 at 0.7500 0.4451 0.5000; neighbours 2 S at 2.41 Å, 2 Cl at 2.84 Å
S ×8 at 0.0179 0.4821 0.5179; neighbours 3 Hg at 2.41 Å
Cl ×8 at 0.7614 0.7386 0.2614; neighbours 3 Hg at 2.84 Å
Volume 175.1 Å³ per formula unit, formation energy -87 kcal/mol
Same arrangement of atoms: Hg3Se2Cl2, Hg3Te2Cl2, Hg3Te2Br2

### Hg3ZrS2Cl6
Space group P2_1/c (No. 14), 24 atoms in the conventional cell
Cell: a = 6.526 Å, b = 7.307 Å, c = 12.846 Å, β = 91.96 °
Zr ×2 at 0.5000 0.5000 0.5000; neighbours 6 Cl at 2.45 Å
Hg ×4 at 0.0086 0.8002 0.7621; neighbours 2 S at 2.38 Å, 3 Cl at 3.05–3.15 Å
Hg ×2 at 0.0000 0.0000 0.5000; neighbours 2 S at 2.40 Å, 4 Cl at 2.96–2.99 Å
S ×4 at 0.8368 0.9577 0.3314; neighbours 3 Hg at 2.38–2.40 Å
Cl ×4 at 0.3545 0.9468 0.1712; neighbours 1 Zr at 2.46 Å, 2 Hg at 3.15 Å
Cl ×4 at 0.6300 0.2949 0.0653; neighbours 1 Zr at 2.45 Å, 1 Hg at 2.99 Å
Cl ×4 at 0.8258 0.8573 0.0598; neighbours 1 Zr at 2.47 Å, 2 Hg at 2.96–3.05 Å
Volume 306.1 Å³ per formula unit, formation energy -332 kcal/mol

### Hg3Se2Cl2
Space group I2_13 (No. 199), 28 atoms in the conventional cell
Cell: a = 8.991 Å
Hg ×12 at 0.0000 0.7500 0.1906; neighbours 2 Se at 2.51 Å, 2 Cl at 2.87 Å
Se ×8 at 0.7235 0.2235 0.2765; neighbours 3 Hg at 2.51 Å
Cl ×8 at 0.4834 0.9834 0.5166; neighbours 3 Hg at 2.87 Å
Volume 181.7 Å³ per formula unit, formation energy -92 kcal/mol
Same arrangement of atoms: Hg3Te2Br2, Hg3S2F2, Hg3Te2Cl2, Hg3S2Cl2

### Hg3TeCl4
Space group Pbca (No. 61), 64 atoms in the conventional cell
Cell: a = 11.411 Å, b = 12.048 Å, c = 12.643 Å
Hg ×8 at 0.0821 0.5923 0.1774; neighbours 4 Cl at 2.40–3.07 Å, 1 Te at 2.64 Å
Hg ×8 at 0.8127 0.8180 0.2271; neighbours 4 Cl at 2.39–3.10 Å, 1 Te at 2.65 Å
Hg ×8 at 0.7122 0.5819 0.0120; neighbours 5 Cl at 2.36–3.20 Å, 1 Te at 2.64 Å
Te ×8 at 0.9086 0.6090 0.9046; neighbours 3 Hg at 2.64 Å
Cl ×8 at 0.8175 0.5964 0.2218; neighbours 4 Hg at 2.67–3.07 Å
Cl ×8 at 0.5332 0.5822 0.1054; neighbours 2 Hg at 2.36–2.81 Å
Cl ×8 at 0.0762 0.7088 0.6739; neighbours 4 Hg at 2.40–3.20 Å
Cl ×8 at 0.2436 0.6608 0.9503; neighbours 3 Hg at 2.39–3.16 Å
Volume 217.3 Å³ per formula unit, formation energy -127 kcal/mol

### Tl10Hg3Cl16
Space group I4/m (No. 87), 58 atoms in the conventional cell
Cell: a = 8.317 Å, c = 23.527 Å
Tl ×16 at 0.3672 0.8343 0.0893; neighbours 8 Cl at 3.00–3.56 Å
Tl ×4 at 0.5000 0.5000 0.2374; neighbours 9 Cl at 3.20–3.56 Å
Hg ×2 at 0.5000 0.5000 0.5000; neighbours 6 Cl at 2.35–2.97 Å
Hg ×4 at 0.5000 0.0000 0.2500; neighbours 4 Cl at 2.48 Å
Cl ×4 at 0.0000 0.0000 0.3987; neighbours 5 Tl at 3.00–3.20 Å
Cl ×16 at 0.1705 0.3366 0.3146; neighbours 1 Hg at 2.48 Å, 5 Tl at 3.14–3.56 Å
Cl ×8 at 0.3512 0.8251 0.5000; neighbours 1 Hg at 2.97 Å, 6 Tl at 3.08–3.37 Å
Cl ×4 at 0.0000 0.0000 0.0998; neighbours 1 Hg at 2.35 Å, 4 Tl at 3.36 Å
Volume 813.7 Å³ per formula unit, formation energy -661 kcal/mol

### TlHg5Cl11
Space group C2/m (No. 12), 34 atoms in the conventional cell
Cell: a = 11.575 Å, b = 13.926 Å, c = 6.386 Å, β = 118.15 °
Tl ×2 at 0.5000 0.0000 0.0000; neighbours 6 Cl at 3.19–3.50 Å
Hg ×2 at 0.0000 0.0000 0.0000; neighbours 6 Cl at 2.29–3.19 Å
Hg ×8 at 0.6846 0.8302 0.6872; neighbours 7 Cl at 2.31–3.23 Å
Cl ×4 at 0.1506 0.0000 0.3957; neighbours 3 Hg at 2.29–3.23 Å
Cl ×8 at 0.4230 0.2211 0.7042; neighbours 3 Hg at 2.32–3.16 Å, 1 Tl at 3.50 Å
Cl ×8 at 0.7916 0.8769 0.0800; neighbours 3 Hg at 2.31–3.20 Å
Cl ×2 at 0.5000 0.0000 0.5000; neighbours 4 Hg at 3.03 Å, 2 Tl at 3.19 Å
Volume 453.8 Å³ per formula unit, formation energy -327 kcal/mol

### HoCl3
Space group P6_3/mmc (No. 194), 8 atoms in the conventional cell
Cell: a = 9.062 Å, c = 3.586 Å
Ho ×2 at 0.3333 0.6667 0.7500; neighbours 6 Cl at 2.64 Å
Cl ×6 at 0.2096 0.4192 0.2500; neighbours 2 Ho at 2.64 Å
Volume 127.5 Å³ per formula unit, formation energy -231 kcal/mol
Same arrangement of atoms: ErCl3

---

Reactions of PbCl4 with chlorides of the alkali metals (±1.5 kcal/mol)

element,reaction,reaction energy per formula unit formed (kcal/mol),change in volume (%)
K,2 KCl + PbCl4 = K2PbCl6,−16,−6.8
Rb,2 RbCl + PbCl4 = Rb2PbCl6,−24,−10.7
Cs,2 CsCl + PbCl4 = Cs2PbCl6,−32,−3.4

---

Reactions of NaCl with chlorides of the lanthanides (±0.07 eV)

- Gd: reaction GdCl3 + 3 NaCl -> Na3GdCl6, reaction energy per formula unit formed 0.25 eV, change in volume 17.6 %
- Dy: reaction DyCl3 + 3 NaCl -> Na3DyCl6, reaction energy per formula unit formed -0.01 eV, change in volume 9.5 %
- Ho: reaction HoCl3 + 3 NaCl -> Na3HoCl6, reaction energy per formula unit formed -0.52 eV, change in volume -5.0 %
- Er: reaction ErCl3 + 3 NaCl -> Na3ErCl6, reaction energy per formula unit formed -0.53 eV, change in volume -5.2 %
- Tm: reaction TmCl3 + 3 NaCl -> Na3TmCl6, reaction energy per formula unit formed -0.12 eV, change in volume 2.5 %
- Lu: reaction LuCl3 + 3 NaCl -> Na3LuCl6, reaction energy per formula unit formed -0.55 eV, change in volume -6.0 %